# Crystal structures (calculated, from a machine-learned potential, ±1.2 kcal/mol per atom)

Mg4Si3
Space group P1 (No. 1), 28 atoms in the conventional cell
Cell: a = 6.438 Å, b = 7.001 Å, c = 12.283 Å, α = 87.41 °, β = 87.96 °, γ = 78.79 °
Mg ×1 at 0.6737 0.0571 0.0635; neighbours 6 Si at 2.64–2.94 Å, 4 Mg at 3.03–3.42 Å
Mg ×1 at 0.6295 0.5797 0.1027; neighbours 5 Si at 2.65–3.06 Å, 5 Mg at 2.91–3.51 Å
Mg ×1 at 0.1056 0.1984 0.6001; neighbours 3 Si at 2.70–2.85 Å, 7 Mg at 3.02–3.46 Å
Mg ×1 at 0.0863 0.4490 0.8069; neighbours 5 Si at 2.63–3.10 Å, 6 Mg at 2.85–3.50 Å
Mg ×1 at 0.0983 0.0551 0.1621; neighbours 5 Si at 2.80–2.92 Å, 5 Mg at 3.02–3.20 Å
Mg ×1 at 0.0811 0.6394 0.0680; neighbours 7 Si at 2.69–3.05 Å, 5 Mg at 3.03–3.51 Å
Mg ×1 at 0.5900 0.1426 0.5672; neighbours 4 Si at 2.76–3.05 Å, 7 Mg at 3.00–3.46 Å
Mg ×1 at 0.3737 0.7413 0.6348; neighbours 5 Si at 2.76–2.98 Å, 6 Mg at 3.11–3.43 Å
Mg ×1 at 0.2959 0.1011 0.3764; neighbours 4 Si at 2.74–3.07 Å, 6 Mg at 2.98–3.12 Å
Mg ×1 at 0.3632 0.6938 0.2945; neighbours 6 Si at 2.73–3.14 Å, 5 Mg at 2.91–3.45 Å
Mg ×1 at 0.8722 0.1275 0.8200; neighbours 4 Si at 2.65–2.79 Å, 7 Mg at 2.85–3.52 Å
Mg ×1 at 0.8439 0.7841 0.6752; neighbours 4 Si at 2.69–2.95 Å, 6 Mg at 3.00–3.39 Å
Mg ×1 at 0.9981 0.4832 0.3154; neighbours 5 Si at 2.64–3.11 Å, 4 Mg at 2.94–3.24 Å
Mg ×1 at 0.7131 0.2017 0.3130; neighbours 4 Si at 2.77–2.91 Å, 5 Mg at 2.94–3.30 Å
Mg ×1 at 0.5410 0.5145 0.8645; neighbours 6 Si at 2.74–3.03 Å, 5 Mg at 3.07–3.50 Å
Mg ×1 at 0.4272 0.0588 0.7947; neighbours 4 Si at 2.75–2.88 Å, 7 Mg at 3.02–3.52 Å
Si ×1 at 0.7112 0.8358 0.4251; neighbours 3 Si at 2.42–2.49 Å, 5 Mg at 2.80–3.14 Å
Si ×1 at 0.2727 0.4947 0.4810; neighbours 1 Si at 2.46 Å, 6 Mg at 2.73–3.07 Å
Si ×1 at 0.3505 0.8685 0.9933; neighbours 2 Si at 2.40–2.66 Å, 6 Mg at 2.69–3.03 Å
Si ×1 at 0.9143 0.3212 0.9990; neighbours 1 Si at 2.40 Å, 7 Mg at 2.65–3.03 Å
Si ×1 at 0.3619 0.3339 0.1870; neighbours 1 Si at 2.53 Å, 8 Mg at 2.77–2.94 Å
Si ×1 at 0.7899 0.8161 0.2315; neighbours 1 Si at 2.42 Å, 7 Mg at 2.64–3.09 Å
Si ×1 at 0.7422 0.4302 0.6674; neighbours 1 Si at 2.46 Å, 7 Mg at 2.69–2.92 Å
Si ×1 at 0.1660 0.7960 0.8383; neighbours 2 Si at 2.40–2.63 Å, 7 Mg at 2.63–3.05 Å
Si ×1 at 0.6543 0.5007 0.4742; neighbours 3 Si at 2.46–2.49 Å, 5 Mg at 2.81–3.04 Å
Si ×1 at 0.0598 0.8643 0.4853; neighbours 1 Si at 2.43 Å, 5 Mg at 2.74–3.12 Å
Si ×1 at 0.2948 0.2551 0.9941; neighbours 3 Si at 2.40–2.66 Å, 6 Mg at 2.71–3.00 Å
Si ×1 at 0.7703 0.7993 0.9007; neighbours 1 Si at 2.63 Å, 8 Mg at 2.65–3.10 Å
Volume 135.6 Å³ per formula unit, formation energy 13 kcal/mol

Mg2Si3
Space group P-1 (No. 2), 10 atoms in the conventional cell
Cell: a = 4.482 Å, b = 5.413 Å, c = 7.977 Å, α = 99.85 °, β = 92.50 °, γ = 101.33 °
Mg ×2 at 0.2039 0.3394 0.5785; neighbours 6 Si at 2.62–3.14 Å, 4 Mg at 3.03–3.43 Å
Mg ×2 at 0.8583 0.7854 0.8074; neighbours 8 Si at 2.72–2.97 Å, 2 Mg at 3.03–3.43 Å
Si ×2 at 0.9851 0.3401 0.8776; neighbours 3 Si at 2.36–2.62 Å, 4 Mg at 2.62–2.89 Å
Si ×2 at 0.5341 0.8656 0.1137; neighbours 4 Si at 2.38–2.62 Å, 4 Mg at 2.84–3.14 Å
Si ×2 at 0.3707 0.8642 0.6026; neighbours 2 Si at 2.45–2.55 Å, 6 Mg at 2.73–2.88 Å
Volume 93.2 Å³ per formula unit, formation energy 12 kcal/mol

Mg4Si3
Space group P1 (No. 1), 14 atoms in the conventional cell
Cell: a = 5.579 Å, b = 7.199 Å, c = 7.575 Å, α = 98.96 °, β = 108.79 °, γ = 91.69 °
Mg ×1 at 0.0437 0.4537 0.9130; neighbours 4 Si at 2.74–3.10 Å, 6 Mg at 2.90–3.39 Å
Mg ×1 at 0.3089 0.3630 0.6226; neighbours 3 Si at 2.74–2.88 Å, 5 Mg at 3.03–3.44 Å
Mg ×1 at 0.5257 0.7203 0.9439; neighbours 5 Si at 2.73–3.11 Å, 5 Mg at 3.15–3.48 Å
Mg ×1 at 0.8524 0.7877 0.6493; neighbours 5 Si at 2.64–3.00 Å, 5 Mg at 3.15–3.38 Å
Mg ×1 at 0.9436 0.0062 0.3443; neighbours 5 Si at 2.79–2.85 Å, 6 Mg at 3.04–3.48 Å
Mg ×1 at 0.4994 0.2926 0.2595; neighbours 5 Si at 2.73–2.87 Å, 5 Mg at 3.13–3.39 Å
Mg ×1 at 0.3064 0.6916 0.3383; neighbours 5 Si at 2.66–2.96 Å, 5 Mg at 3.09–3.44 Å
Mg ×1 at 0.7770 0.1220 0.9571; neighbours 6 Si at 2.60–2.95 Å, 5 Mg at 2.90–3.27 Å
Si ×1 at 0.2746 0.0666 0.9075; neighbours 2 Si at 2.41 Å, 6 Mg at 2.71–3.10 Å
Si ×1 at 0.0059 0.3725 0.2579; neighbours 1 Si at 2.37 Å, 7 Mg at 2.60–2.87 Å
Si ×1 at 0.7607 0.6306 0.2931; neighbours 1 Si at 2.37 Å, 6 Mg at 2.64–2.96 Å
Si ×1 at 0.3983 0.9720 0.6323; neighbours 2 Si at 2.41–2.45 Å, 6 Mg at 2.66–3.11 Å
Si ×1 at 0.0724 0.8366 0.0248; neighbours 1 Si at 2.41 Å, 7 Mg at 2.67–2.98 Å
Si ×1 at 0.7312 0.1846 0.6063; neighbours 1 Si at 2.45 Å, 6 Mg at 2.70–3.00 Å
Volume 141.7 Å³ per formula unit, formation energy 8 kcal/mol

# Crystal structure (±0.05 eV per atom)

Mg3Si4
Space group P1 (No. 1), 14 atoms in the conventional cell
Cell: a = 5.718 Å, b = 7.085 Å, c = 7.215 Å, α = 113.14 °, β = 95.13 °, γ = 103.86 °
Mg ×1 at 0.5734 0.9638 0.4073
Mg ×1 at 0.1059 0.8299 0.6235
Mg ×1 at 0.4093 0.6728 0.9336
Mg ×1 at 0.1328 0.2426 0.9532
Mg ×1 at 0.4940 0.5195 0.4657
Mg ×1 at 0.0295 0.9355 0.1496
Si ×1 at 0.6326 0.3214 0.8253
Si ×1 at 0.6710 0.9658 0.7969
Si ×1 at 0.1461 0.6040 0.2345
Si ×1 at 0.7303 0.5949 0.1826
Si ×1 at 0.9603 0.4608 0.6808
Si ×1 at 0.8929 0.3029 0.3113
Si ×1 at 0.2377 0.2283 0.5887
Si ×1 at 0.4843 0.1041 0.0938
Volume 127.7 Å³ per formula unit, formation energy 0.71 eV per formula unit